# Relaxed crystal structures (computed, ±0.05 eV per atom)

BaCaEuWO6
Space group P-4n2 (No. 118), 20 atoms in the conventional cell
Cell: a = 5.812 Å, c = 8.596 Å
Ba ×2; neighbours 12 O at 2.77–3.31 Å
Ca ×2; neighbours 8 O at 2.44–2.91 Å
Eu ×2; neighbours 6 O at 2.35–2.39 Å
W ×2; neighbours 6 O at 1.92–1.95 Å
O ×4; neighbours 1 W at 1.95 Å, 1 Eu at 2.35 Å, 2 Ca at 2.91 Å, 2 Ba at 2.91 Å
O ×8; neighbours 1 W at 1.92 Å, 1 Eu at 2.39 Å, 1 Ca at 2.44 Å, 2 Ba at 2.77–3.31 Å
Volume 145.2 Å³ per formula unit, formation energy -29.34 eV per formula unit

ZnTi3P3O13
Space group P-1 (No. 2), 40 atoms in the conventional cell
Cell: a = 6.432 Å, b = 7.601 Å, c = 9.908 Å, α = 100.07 °, β = 91.76 °, γ = 91.46 °
Ti ×2; neighbours 6 O at 1.89–2.31 Å
Ti ×2; neighbours 5 O at 1.86–2.17 Å
Ti ×1; neighbours 6 O at 1.99–2.11 Å
Ti ×1; neighbours 6 O at 1.96–2.16 Å
Zn ×2; neighbours 4 O at 2.00–2.16 Å
P ×2; neighbours 4 O at 1.50–1.57 Å
P ×2; neighbours 4 O at 1.49–1.56 Å
P ×2; neighbours 4 O at 1.52–1.55 Å
O ×2; neighbours 1 P at 1.55 Å, 2 Ti at 2.00–2.10 Å
O ×2; neighbours 1 P at 1.50 Å, 1 Ti at 1.99 Å
O ×2; neighbours 1 P at 1.49 Å, 1 Ti at 1.94 Å
O ×2; neighbours 1 P at 1.52 Å, 1 Ti at 1.99 Å
O ×2; neighbours 1 P at 1.52 Å, 1 Ti at 1.99 Å
O ×2; neighbours 3 Ti at 1.89–2.07 Å
O ×2; neighbours 1 P at 1.54 Å, 1 Ti at 2.14 Å, 1 Zn at 2.16 Å
O ×2; neighbours 1 P at 1.55 Å, 1 Ti at 1.86 Å
O ×2; neighbours 1 P at 1.54 Å, 1 Ti at 2.04 Å, 1 Zn at 2.06 Å
O ×2; neighbours 1 P at 1.53 Å, 1 Ti at 2.04 Å
O ×2; neighbours 1 P at 1.53 Å, 1 Zn at 2.00 Å, 1 Ti at 2.31 Å
O ×2; neighbours 1 P at 1.57 Å, 1 Zn at 2.03 Å, 1 Ti at 2.17 Å
O ×2; neighbours 1 P at 1.56 Å, 2 Ti at 2.11–2.16 Å
Volume 238.2 Å³ per formula unit, formation energy -54.25 eV per formula unit

BaH2Br2O7
Space group C2/c (No. 15), 48 atoms in the conventional cell
Cell: a = 12.741 Å, b = 7.859 Å, c = 8.986 Å, β = 131.47 °
Ba ×4; neighbours 11 O at 2.69–3.03 Å
H ×8; neighbours 1 O at 0.97 Å
Br ×8; neighbours 3 O at 1.64 Å
O ×4; neighbours 2 H at 0.97 Å, 1 Ba at 2.69 Å
O ×8; neighbours 1 Br at 1.65 Å, 2 Ba at 2.88–3.03 Å
O ×8; neighbours 1 Br at 1.66 Å, 1 Ba at 2.87 Å
O ×8; neighbours 1 Br at 1.64 Å, 2 Ba at 2.74–2.99 Å
Volume 168.6 Å³ per formula unit, formation energy -10.84 eV per formula unit

Na2CaSi
Space group F-43m (No. 216), 16 atoms in the conventional cell
Cell: a = 7.300 Å
Na ×4; neighbours 4 Ca at 3.16 Å, 4 Na at 3.16 Å
Na ×4; neighbours 4 Si at 3.16 Å, 4 Na at 3.16 Å, 6 Ca at 3.65 Å
Ca ×4; neighbours 4 Si at 3.16 Å, 10 Na at 3.16–3.65 Å
Si ×4; neighbours 4 Na at 3.16 Å, 4 Ca at 3.16 Å
Volume 97.3 Å³ per formula unit, formation energy -0.38 eV per formula unit